Crystal structure (computed, machine-learned potential, ±0.03 eV per atom)

### BaCaDyNbO6
Space group F-43m (No. 216), 40 atoms in the conventional cell
Cell: a = 8.349 Å
Ba ×4 at 0.2500 0.7500 0.7500; neighbours 12 O at 2.95 Å
Ca ×4 at 0.7500 0.2500 0.2500; neighbours 12 O at 2.95 Å
Dy ×4 at 0.5000 0.0000 0.5000; neighbours 6 O at 2.20 Å
Nb ×4 at 0.5000 0.5000 0.5000; neighbours 6 O at 1.97 Å
O ×24 at 0.5000 0.5000 0.2636; neighbours 1 Nb at 1.97 Å, 1 Dy at 2.20 Å, 2 Ba at 2.95 Å, 2 Ca at 2.95 Å
Volume 145.5 Å³ per formula unit, formation energy −33.04 eV per formula unit
Same arrangement of atoms: KCaBiHfO6, KMgPrWO6, NaCeHfZrO6, KFeBiWO6

* * *

Crystal structures (±5 kJ/mol per atom)

MgCuF5
Space group C2/c (No. 15), 28 atoms in the conventional cell
Cell: a = 8.253 Å, b = 6.007 Å, c = 7.110 Å, β = 115.49 °
Mg ×4 at 0.5000 0.0327 0.7500; neighbours 7 F at 1.91–2.34 Å
Cu ×4 at 0.5000 0.5000 0.5000; neighbours 6 F at 1.84–1.88 Å
F ×4 at 0.5000 0.6035 0.2500; neighbours 2 Cu at 1.88 Å, 1 Mg at 2.19 Å
F ×8 at 0.2444 0.9608 0.1323; neighbours 1 Cu at 1.84 Å, 1 Mg at 1.91 Å
F ×8 at 0.5216 0.1969 0.4631; neighbours 1 Cu at 1.86 Å, 2 Mg at 2.00–2.34 Å
Volume 79.5 Å³ per formula unit, formation energy -1627 kJ/mol

LuRh4B4
Space group P4_2/nmc (No. 137), 18 atoms in the conventional cell, origin choice 2
Cell: a = 5.272 Å, c = 7.341 Å
Lu ×2 at 0.2500 0.7500 0.7500; neighbours 12 Rh at 2.90–3.14 Å, 12 B at 2.99–3.12 Å
B ×8 at 0.0796 0.2500 0.8974; neighbours 1 B at 1.80 Å, 5 Rh at 2.18–2.20 Å, 3 Lu at 2.99–3.12 Å
Rh ×8 at 0.5012 0.2500 0.6030; neighbours 5 B at 2.18–2.20 Å, 6 Rh at 2.62–3.04 Å, 3 Lu at 2.90–3.14 Å
Volume 102.0 Å³ per formula unit, formation energy -495 kJ/mol

Gd2USe5
Space group Pnma (No. 62), 32 atoms in the conventional cell
Cell: a = 12.247 Å, b = 8.242 Å, c = 7.709 Å
Gd ×8 at 0.6792 0.9979 0.0197; neighbours 8 Se at 2.92–3.14 Å
U ×4 at 0.5072 0.2500 0.5759; neighbours 8 Se at 2.77–3.80 Å
Se ×8 at 0.3997 0.4554 0.3350; neighbours 2 U at 2.77–2.84 Å, 2 Gd at 2.92–2.95 Å
Se ×4 at 0.6833 0.2500 0.3255; neighbours 1 U at 2.89 Å, 4 Gd at 3.04–3.14 Å
Se ×4 at 0.5003 0.2500 0.9599; neighbours 1 U at 2.96 Å, 4 Gd at 3.01–3.05 Å
Se ×4 at 0.2832 0.2500 0.6994; neighbours 2 U at 2.90–3.80 Å, 4 Gd at 2.96–3.01 Å
Volume 194.5 Å³ per formula unit, formation energy -1494 kJ/mol

KZnH4BCl2
Space group P2_1 (No. 4), 18 atoms in the conventional cell
Cell: a = 5.781 Å, b = 6.266 Å, c = 8.379 Å, β = 108.61 °
K ×2 at 0.1079 0.1332 0.2545; neighbours 4 H at 2.84–2.90 Å, 1 B at 3.01 Å, 5 Cl at 3.18–3.31 Å
Zn ×2 at 0.5215 0.1488 0.8432; neighbours 2 H at 1.84–1.89 Å, 1 B at 2.22 Å, 3 Cl at 2.25–2.38 Å
B ×2 at 0.3037 0.3087 0.6059; neighbours 4 H at 1.20–1.24 Å, 1 Zn at 2.22 Å, 1 K at 3.01 Å
H ×2 at 0.0888 0.3477 0.5491; neighbours 1 B at 1.20 Å, 2 K at 2.84–2.90 Å
H ×2 at 0.3213 0.1109 0.6175; neighbours 1 B at 1.24 Å, 1 Zn at 1.89 Å, 1 K at 2.90 Å
H ×2 at 0.6242 0.8983 0.2546; neighbours 1 B at 1.24 Å, 1 Zn at 1.84 Å
H ×2 at 0.4284 0.3707 0.5242; neighbours 1 B at 1.21 Å, 1 K at 2.84 Å
Cl ×2 at 0.5496 0.2881 0.1124; neighbours 2 Zn at 2.35–2.38 Å, 2 K at 3.21–3.29 Å
Cl ×2 at 0.9148 0.1440 0.8522; neighbours 1 Zn at 2.25 Å, 3 K at 3.18–3.31 Å
Volume 143.8 Å³ per formula unit, formation energy -687 kJ/mol

CoCl2
Space group P-3m1 (No. 164), 3 atoms in the conventional cell
Cell: a = 3.539 Å, c = 5.722 Å
Co ×1 at 0.0000 0.0000 0.0000; neighbours 6 Cl at 2.44 Å
Cl ×2 at 0.3333 0.6667 0.7677; neighbours 3 Co at 2.44 Å
Volume 62.1 Å³ per formula unit, formation energy -314 kJ/mol

KNa7V7MoO24
Space group P1 (No. 1), 40 atoms in the conventional cell
Cell: a = 6.960 Å, b = 7.675 Å, c = 8.726 Å, α = 90.99 °, β = 90.15 °, γ = 90.28 °
K ×1 at 0.7614 0.7398 0.2503; neighbours 12 O at 2.59–3.05 Å
Na ×1 at 0.2447 0.6963 0.2641; neighbours 7 O at 2.35–2.70 Å
Na ×1 at 0.2469 0.2562 0.3029; neighbours 8 O at 2.31–2.94 Å
Na ×1 at 0.7517 0.2576 0.3082; neighbours 8 O at 2.37–2.78 Å
Na ×1 at 0.2630 0.7484 0.8107; neighbours 8 O at 2.37–2.58 Å
Na ×1 at 0.2577 0.2432 0.7687; neighbours 11 O at 2.31–2.99 Å
Na ×1 at 0.7442 0.7464 0.7907; neighbours 7 O at 2.27–2.80 Å
Na ×1 at 0.7368 0.2068 0.7570; neighbours 8 O at 2.32–2.87 Å
V ×1 at 0.0009 0.4923 0.0042; neighbours 6 O at 1.64–2.37 Å
V ×1 at 0.4920 0.9901 0.0517; neighbours 5 O at 1.66–2.11 Å
V ×1 at 0.5052 0.4505 0.0283; neighbours 5 O at 1.68–2.54 Å
V ×1 at 0.0025 0.9689 0.5387; neighbours 5 O at 1.66–2.33 Å
V ×1 at 0.9980 0.4871 0.5553; neighbours 5 O at 1.67–2.24 Å
V ×1 at 0.4967 0.9696 0.5130; neighbours 6 O at 1.64–2.53 Å
V ×1 at 0.5005 0.4884 0.5288; neighbours 6 O at 1.62–2.70 Å
Mo ×1 at 0.0004 0.0122 0.0129; neighbours 6 O at 1.72–2.50 Å
O ×1 at 0.0024 0.0588 0.2068; neighbours 1 Mo at 1.72 Å, 2 Na at 2.41–2.48 Å, 1 K at 2.99 Å
O ×1 at 0.0090 0.4630 0.1896; neighbours 1 V at 1.64 Å, 3 Na at 2.50–2.61 Å, 1 K at 2.79 Å
O ×1 at 0.4970 0.0554 0.2347; neighbours 2 V at 1.67–2.53 Å, 2 Na at 2.40–2.43 Å, 1 K at 3.05 Å
O ×1 at 0.4954 0.4474 0.2209; neighbours 2 V at 1.68–2.70 Å, 3 Na at 2.38–2.62 Å, 1 K at 2.91 Å
O ×1 at 0.9933 0.9568 0.7298; neighbours 1 V at 1.67 Å, 4 Na at 2.43–2.88 Å, 1 Mo at 2.50 Å
O ×1 at 0.0010 0.5524 0.7385; neighbours 2 V at 1.67–2.37 Å, 3 Na at 2.37–2.99 Å
O ×1 at 0.5054 0.9490 0.6997; neighbours 1 V at 1.64 Å, 4 Na at 2.42–2.90 Å
O ×1 at 0.4992 0.5544 0.7067; neighbours 1 V at 1.62 Å, 3 Na at 2.36–2.97 Å
O ×1 at 0.2628 0.0325 0.9553; neighbours 1 V at 1.83 Å, 1 Mo at 1.90 Å, 2 Na at 2.31–2.50 Å
O ×1 at 0.2721 0.4893 0.9543; neighbours 2 V at 1.77–1.94 Å, 2 Na at 2.37–2.47 Å
O ×1 at 0.7355 0.9711 0.9734; neighbours 1 V at 1.83 Å, 1 Mo at 1.90 Å, 2 Na at 2.33–2.64 Å, 1 K at 3.03 Å
O ×1 at 0.7290 0.5423 0.9755; neighbours 2 V at 1.77–1.95 Å, 1 Na at 2.27 Å, 1 K at 2.82 Å
O ×1 at 0.2426 0.0414 0.4854; neighbours 2 V at 1.82–1.87 Å, 2 Na at 2.31–2.90 Å
O ×1 at 0.2399 0.4978 0.4728; neighbours 2 V at 1.83–1.88 Å, 2 Na at 2.36–2.39 Å
O ×1 at 0.7585 0.0148 0.4725; neighbours 2 V at 1.83–1.89 Å, 2 Na at 2.37–2.87 Å, 1 K at 2.84 Å
O ×1 at 0.7598 0.5209 0.4735; neighbours 2 V at 1.82–1.89 Å, 1 Na at 2.46 Å, 1 K at 2.59 Å
O ×1 at 0.0305 0.7695 0.0158; neighbours 1 Mo at 1.88 Å, 1 V at 2.14 Å, 3 Na at 2.42–2.80 Å, 1 K at 2.79 Å
O ×1 at 0.9736 0.2440 0.9427; neighbours 1 Mo at 1.90 Å, 1 V at 1.98 Å, 2 Na at 2.32–2.50 Å
O ×1 at 0.4541 0.7768 0.0630; neighbours 2 V at 1.66–2.54 Å, 2 Na at 2.37–2.57 Å, 1 K at 2.71 Å
O ×1 at 0.5365 0.2430 0.9683; neighbours 2 V at 1.68–2.11 Å, 2 Na at 2.33–2.60 Å
O ×1 at 0.0204 0.7633 0.4781; neighbours 2 V at 1.66–2.24 Å, 1 Na at 2.49 Å, 1 K at 2.68 Å
O ×1 at 0.9850 0.2702 0.5671; neighbours 2 V at 1.67–2.33 Å, 4 Na at 2.45–2.94 Å
O ×1 at 0.4808 0.7628 0.4496; neighbours 2 V at 1.67–2.23 Å, 1 Na at 2.35 Å, 1 K at 2.62 Å
O ×1 at 0.5135 0.2696 0.5403; neighbours 2 V at 1.69–2.31 Å, 4 Na at 2.50–2.78 Å
Volume 466.0 Å³ per formula unit, formation energy -8947 kJ/mol